Crystal structure (calculated, ±0.03 eV/atom)

Rb2BiWPO8
Space group Ibca (No. 73), 104 atoms in the conventional cell
Cell: a = 7.045 Å, b = 12.445 Å, c = 20.369 Å
Rb ×16 at 0.4657 0.0825 0.1572
Bi ×8 at 0.2500 0.6673 0.5000
P ×8 at 0.2500 0.4277 0.5000
W ×8 at 0.0000 0.7500 0.3364
O ×16 at 0.7743 0.0022 0.9405
O ×16 at 0.2038 0.7172 0.3855
O ×16 at 0.0802 0.8510 0.5097
O ×16 at 0.4381 0.1381 0.7873
Volume 223.2 Å³ per formula unit, formation energy -2.240 eV/atom